# Crystal structures (computed, from a machine-learned potential, ±1.2 kcal/mol per atom)

Ce2Ni22C3
Space group Cmce (No. 64), 216 atoms in the conventional cell
Cell: a = 11.312 Å, b = 14.878 Å, c = 14.547 Å
Ce ×8; neighbours 4 C at 3.03–3.38 Å, 20 Ni at 3.03–3.21 Å
Ce ×8; neighbours 19 Ni at 2.71–3.47 Å, 4 C at 3.22–3.38 Å
Ni ×8; neighbours 1 C at 1.84 Å, 11 Ni at 2.47–2.97 Å, 2 Ce at 3.20 Å
Ni ×16; neighbours 1 C at 1.90 Å, 11 Ni at 2.46–2.87 Å, 2 Ce at 2.84–3.08 Å
Ni ×16; neighbours 11 Ni at 2.29–2.61 Å, 1 Ce at 3.11 Å
Ni ×16; neighbours 1 C at 1.91 Å, 10 Ni at 2.40–2.74 Å, 2 Ce at 3.04–3.10 Å
Ni ×16; neighbours 11 Ni at 2.29–2.67 Å, 1 Ce at 3.03 Å
Ni ×8; neighbours 1 C at 1.88 Å, 9 Ni at 2.41–2.63 Å, 3 Ce at 3.13–3.47 Å
Ni ×16; neighbours 1 C at 1.90 Å, 10 Ni at 2.39–2.68 Å, 2 Ce at 3.00–3.05 Å
Ni ×8; neighbours 13 Ni at 2.50–2.71 Å, 1 Ce at 2.71 Å
Ni ×16; neighbours 1 C at 1.91 Å, 10 Ni at 2.41–2.68 Å, 2 Ce at 2.94–3.05 Å
Ni ×8; neighbours 9 Ni at 2.39–2.48 Å, 3 Ce at 3.21–3.33 Å
Ni ×8; neighbours 1 C at 1.90 Å, 11 Ni at 2.30–2.97 Å, 1 Ce at 3.03 Å
Ni ×16; neighbours 2 C at 1.93–1.96 Å, 9 Ni at 2.35–2.66 Å, 2 Ce at 3.14–3.18 Å
Ni ×16; neighbours 1 C at 1.92 Å, 10 Ni at 2.39–2.71 Å, 2 Ce at 2.95–3.07 Å
Ni ×4; neighbours 12 Ni at 2.31–2.53 Å
Ni ×4; neighbours 10 Ni at 2.39–2.63 Å, 2 Ce at 3.12 Å
C ×8; neighbours 5 Ni at 1.84–1.90 Å, 2 Ce at 3.38 Å
C ×16; neighbours 6 Ni at 1.90–1.96 Å, 3 Ce at 3.03–3.38 Å
Volume 306.0 Å³ per formula unit, formation energy -92 kcal/mol

CeCO
Space group C2/m (No. 12), 12 atoms in the conventional cell
Cell: a = 6.987 Å, b = 3.902 Å, c = 7.188 Å, β = 96.34 °
Ce ×4; neighbours 4 O at 2.37 Å, 4 C at 2.76–3.01 Å
C ×4; neighbours 1 C at 1.25 Å, 4 Ce at 2.76–3.01 Å
O ×4; neighbours 4 Ce at 2.37 Å
Volume 48.7 Å³ per formula unit, formation energy -150 kcal/mol

CeC3O6
Space group Pnma (No. 62), 40 atoms in the conventional cell
Cell: a = 7.244 Å, b = 10.701 Å, c = 6.775 Å
Ce ×4; neighbours 9 O at 2.49–2.54 Å
C ×4; neighbours 2 O at 1.22–1.26 Å
C ×8; neighbours 2 O at 1.24–1.27 Å, 1 C at 1.55 Å
O ×4; neighbours 1 C at 1.26 Å, 2 Ce at 2.53 Å
O ×4; neighbours 1 C at 1.22 Å, 1 Ce at 2.53 Å
O ×8; neighbours 1 C at 1.27 Å, 2 Ce at 2.51–2.53 Å
O ×8; neighbours 1 C at 1.24 Å, 1 Ce at 2.49 Å
Volume 131.3 Å³ per formula unit, formation energy -421 kcal/mol

Sr3CeC3PO13
Space group R3m (No. 160), 63 atoms in the conventional cell
Cell: a = 10.006 Å, c = 9.193 Å
Sr ×9; neighbours 10 O at 2.48–3.20 Å
Ce ×3; neighbours 10 O at 2.37–2.62 Å
P ×3; neighbours 4 O at 1.52–1.54 Å
C ×9; neighbours 3 O at 1.28 Å
O ×18; neighbours 1 C at 1.29 Å, 1 Ce at 2.62 Å, 2 Sr at 2.64–2.74 Å
O ×9; neighbours 1 C at 1.28 Å, 1 Ce at 2.50 Å, 2 Sr at 2.75 Å
O ×9; neighbours 1 P at 1.54 Å, 3 Sr at 2.48–2.60 Å
O ×3; neighbours 1 P at 1.52 Å, 1 Ce at 2.37 Å, 3 Sr at 3.20 Å
Volume 265.7 Å³ per formula unit, formation energy -1354 kcal/mol

CeRu2CP
Space group Cmcm (No. 63), 20 atoms in the conventional cell
Cell: a = 3.876 Å, b = 10.970 Å, c = 7.050 Å
Ce ×4; neighbours 4 C at 2.67 Å, 3 P at 3.04–3.12 Å, 10 Ru at 3.17–3.41 Å, 4 Ce at 3.68–3.88 Å
P ×4; neighbours 6 Ru at 2.43–2.47 Å, 3 Ce at 3.04–3.12 Å
Ru ×8; neighbours 1 C at 1.87 Å, 3 P at 2.43–2.47 Å, 3 Ru at 2.76 Å, 5 Ce at 3.17–3.41 Å
C ×4; neighbours 2 Ru at 1.87 Å, 4 Ce at 2.67 Å
Volume 74.9 Å³ per formula unit, formation energy -81 kcal/mol

Ce2Re2Si2C
Space group C2/m (No. 12), 14 atoms in the conventional cell
Cell: a = 11.052 Å, b = 4.092 Å, c = 7.081 Å, β = 128.41 °
Ce ×4; neighbours 2 C at 2.69 Å, 6 Si at 3.10–3.93 Å, 6 Re at 3.27–3.39 Å, 6 Ce at 3.49–4.09 Å
Re ×4; neighbours 1 C at 1.95 Å, 3 Si at 2.45 Å, 2 Re at 2.88 Å, 6 Ce at 3.27–3.39 Å
Si ×4; neighbours 3 Re at 2.45 Å, 1 Si at 2.64 Å, 6 Ce at 3.10–3.93 Å
C ×2; neighbours 2 Re at 1.95 Å, 4 Ce at 2.69 Å
Volume 125.5 Å³ per formula unit, formation energy -102 kcal/mol

CeRhC2
Space group P4_1 (No. 76), 16 atoms in the conventional cell
Cell: a = 3.886 Å, c = 15.299 Å
Ce ×4; neighbours 8 C at 2.77–2.89 Å, 6 Rh at 3.08–3.17 Å, 8 Ce at 3.89–4.71 Å
Rh ×4; neighbours 4 C at 2.04–2.13 Å, 6 Ce at 3.08–3.17 Å
C ×4; neighbours 1 C at 1.35 Å, 2 Rh at 2.05–2.13 Å, 4 Ce at 2.77–2.86 Å
C ×4; neighbours 1 C at 1.35 Å, 2 Rh at 2.04–2.08 Å, 4 Ce at 2.81–2.89 Å
Volume 57.7 Å³ per formula unit, formation energy -37 kcal/mol

CeRhC2
Space group P4_3 (No. 78), 16 atoms in the conventional cell
Cell: a = 3.886 Å, c = 15.298 Å
Ce ×4; neighbours 8 C at 2.77–2.89 Å, 6 Rh at 3.08–3.17 Å, 8 Ce at 3.89–4.71 Å
Rh ×4; neighbours 4 C at 2.04–2.13 Å, 6 Ce at 3.08–3.17 Å
C ×4; neighbours 1 C at 1.35 Å, 2 Rh at 2.05–2.13 Å, 4 Ce at 2.77–2.86 Å
C ×4; neighbours 1 C at 1.35 Å, 2 Rh at 2.04–2.08 Å, 4 Ce at 2.81–2.89 Å
Volume 57.7 Å³ per formula unit, formation energy -37 kcal/mol